# Relaxed crystal structure (computed, from a machine-learned potential, ±0.05 eV per atom)

### Mn2InN2
Space group P-3m1 (No. 164), 5 atoms in the conventional cell
Cell: a = 3.344 Å, c = 7.103 Å
Mn ×2 at 0.6667 0.3333 0.1295; neighbours 4 N at 1.94–2.00 Å, 3 Mn at 2.67 Å
In ×1 at 0.0000 0.0000 0.5000; neighbours 6 In at 3.34 Å
N ×2 at 0.6667 0.3333 0.8478; neighbours 4 Mn at 1.94–2.00 Å
Volume 68.8 Å³ per formula unit, formation energy -0.01 eV per formula unit

---

# Relaxed crystal structure (±5 kJ/mol per atom)

### Mn3In2N4
Space group P-1 (No. 2), 18 atoms in the conventional cell
Cell: a = 6.599 Å, b = 6.714 Å, c = 6.934 Å, α = 112.67 °, β = 98.08 °, γ = 106.14 °
Mn ×2; neighbours 3 N at 1.95–2.01 Å, 1 Mn at 2.58 Å
Mn ×2; neighbours 3 N at 1.82–1.87 Å, 2 Mn at 2.45–2.75 Å, 1 In at 2.73 Å
Mn ×2; neighbours 4 N at 1.82–1.87 Å, 2 Mn at 2.45–2.58 Å
In ×2; neighbours 3 N at 2.22–2.47 Å
In ×2; neighbours 3 N at 2.17–2.30 Å, 1 Mn at 2.73 Å
N ×2; neighbours 3 Mn at 1.82–1.96 Å, 1 In at 2.47 Å
N ×2; neighbours 3 Mn at 1.83–1.95 Å, 1 In at 2.46 Å
N ×2; neighbours 2 Mn at 1.87–2.01 Å, 2 In at 2.17–2.22 Å
N ×2; neighbours 2 Mn at 1.83–1.87 Å, 2 In at 2.22–2.30 Å
Volume 130.7 Å³ per formula unit, formation energy 137 kJ/mol